Isostructural MgLaFeMO6, M = Ti, V, Cr, Mn, Co, Ni and Cu, Pc (No. 7) (calculated, ±0.03 eV per atom)

compound	a (Å)	b (Å)	c (Å)	β (°)	volume per formula unit (Å³)	M–O distance (Å)	formation energy from the elements (eV per formula unit)
MgLaFeTiO6	5.311	5.466	9.283	124.9	110.5	1.90	-29.60
MgLaFeVO6	5.295	5.393	9.261	124.7	108.7	1.86	-27.20
MgLaFeCrO6	5.276	5.431	9.162	125.2	107.3	1.84	-25.61
MgLaFeMnO6	5.260	5.395	9.143	124.8	106.6	1.88	-25.41
MgLaFeCoO6	5.229	5.360	9.081	124.8	104.5	1.86	-22.31
MgLaFeNiO6	5.228	5.360	9.080	124.8	104.4	1.96	-21.87
MgLaFeCuO6	5.150	5.308	9.329	123.4	106.4	1.91	-20.66